# Crystal structures (calculated, ±3 kJ/mol per atom)

### AgNbO3
Space group P2_1 (No. 4), 20 atoms in the conventional cell
Cell: a = 5.557 Å, b = 5.614 Å, c = 7.751 Å, β = 90.00 °
Nb ×2 at 0.7447 0.4740 0.7477; neighbours 6 O at 1.86–2.17 Å
Nb ×2 at 0.2563 0.9742 0.7528; neighbours 6 O at 1.86–2.17 Å
Ag ×2 at 0.7604 0.9977 0.5000; neighbours 4 O at 2.40–2.75 Å
Ag ×2 at 0.7584 0.9794 0.0000; neighbours 8 O at 2.48–2.72 Å
O ×2 at 0.0355 0.7269 0.7801; neighbours 2 Nb at 1.86–2.17 Å, 2 Ag at 2.48–2.70 Å
O ×2 at 0.0360 0.7267 0.2197; neighbours 2 Nb at 1.86–2.17 Å, 2 Ag at 2.48–2.70 Å
O ×2 at 0.4669 0.2914 0.7196; neighbours 2 Nb at 1.87–2.15 Å, 2 Ag at 2.42–2.72 Å
O ×2 at 0.4673 0.2913 0.2796; neighbours 2 Nb at 1.86–2.15 Å, 2 Ag at 2.42–2.72 Å
O ×2 at 0.8082 0.5108 0.4995; neighbours 2 Nb at 1.97–2.00 Å, 2 Ag at 2.40–2.75 Å
O ×2 at 0.3063 0.0289 0.0001; neighbours 2 Nb at 1.96–2.00 Å, 2 Ag at 2.53–2.55 Å
Volume 60.4 Å³ per formula unit, formation energy -1001 kJ/mol

### AgNb14O36
Space group Imm2 (No. 44), 102 atoms in the conventional cell
Cell: a = 14.427 Å, b = 25.869 Å, c = 3.811 Å
Nb ×4 at 0.1829 0.0000 0.9634; neighbours 6 O at 1.81–2.14 Å
Nb ×8 at 0.8776 0.6029 0.5059; neighbours 6 O at 1.76–2.34 Å
Nb ×4 at 0.5000 0.8121 0.5059; neighbours 6 O at 1.78–2.30 Å
Nb ×8 at 0.6922 0.7073 0.5061; neighbours 6 O at 1.77–2.25 Å
Nb ×4 at 0.5000 0.6039 0.4565; neighbours 6 O at 1.79–2.09 Å
Ag ×2 at 0.5000 0.0000 0.5073; neighbours 4 O at 2.37 Å
O ×4 at 0.5000 0.8375 0.0059; neighbours 4 Nb at 2.02–2.34 Å
O ×8 at 0.5969 0.7693 0.5061; neighbours 2 Nb at 1.78–2.11 Å
O ×8 at 0.7989 0.5511 0.5026; neighbours 2 Nb at 1.76–2.14 Å
O ×8 at 0.7937 0.6599 0.5060; neighbours 2 Nb at 1.91 Å
O ×4 at 0.5000 0.9453 0.0064; neighbours 2 Nb at 2.16 Å, 2 Ag at 2.37 Å
O ×8 at 0.5989 0.6627 0.5022; neighbours 2 Nb at 1.77–2.09 Å
O ×8 at 0.7916 0.7744 0.5058; neighbours 3 Nb at 1.98–2.25 Å
O ×8 at 0.5933 0.8843 0.5060; neighbours 3 Nb at 1.98–2.30 Å
O ×4 at 0.2973 0.5000 0.9939; neighbours 2 Nb at 1.81–2.04 Å
O ×8 at 0.5990 0.5553 0.4958; neighbours 2 Nb at 1.88–1.91 Å
O ×4 at 0.5000 0.6133 0.9912; neighbours 2 Nb at 1.79–2.05 Å
Volume 711.1 Å³ per formula unit, formation energy -13283 kJ/mol

### AgNb13O33
Space group C2 (No. 5), 94 atoms in the conventional cell
Cell: a = 22.283 Å, b = 3.826 Å, c = 15.373 Å, β = 91.66 °
Nb ×4 at 0.7940 0.5057 0.3745; neighbours 6 O at 1.76–2.30 Å
Nb ×4 at 0.5852 0.5070 0.6726; neighbours 6 O at 1.77–2.34 Å
Nb ×4 at 0.8450 0.0036 0.0990; neighbours 6 O at 1.81–2.21 Å
Nb ×4 at 0.5716 0.4631 0.2278; neighbours 6 O at 1.81–2.19 Å
Nb ×4 at 0.7258 0.5049 0.1349; neighbours 6 O at 1.79–2.20 Å
Nb ×4 at 0.6370 0.5052 0.4675; neighbours 6 O at 1.75–2.36 Å
Nb ×2 at 0.5000 0.4440 0.0000; neighbours 6 O at 1.77–2.06 Å
Ag ×2 at 0.5000 0.0057 0.5000; neighbours 4 O at 2.49 Å
O ×4 at 0.9177 0.9949 0.0492; neighbours 2 Nb at 1.81–2.01 Å
O ×4 at 0.5712 0.9955 0.2455; neighbours 2 Nb at 1.81–2.06 Å
O ×4 at 0.7693 0.5053 0.2647; neighbours 2 Nb at 1.76–2.19 Å
O ×4 at 0.8211 0.5039 0.1000; neighbours 3 Nb at 1.98–2.20 Å
O ×4 at 0.8482 0.5055 0.5042; neighbours 3 Nb at 1.99–2.30 Å
O ×4 at 0.7504 0.0044 0.1377; neighbours 3 Nb at 1.99–2.21 Å
O ×4 at 0.6956 0.5048 0.0257; neighbours 2 Nb at 1.79–2.10 Å
O ×4 at 0.6013 0.5015 0.3643; neighbours 2 Nb at 1.75–2.19 Å
O ×4 at 0.8920 0.5062 0.3386; neighbours 3 Nb at 1.99–2.27 Å
O ×4 at 0.5353 0.4918 0.1193; neighbours 2 Nb at 1.84–1.98 Å
O ×4 at 0.6280 0.5055 0.7847; neighbours 2 Nb at 1.87–1.95 Å
O ×4 at 0.5662 0.5058 0.5425; neighbours 2 Nb at 1.98–2.03 Å, 2 Ag at 2.49 Å
O ×4 at 0.6550 0.5029 0.1952; neighbours 2 Nb at 1.85–1.94 Å
O ×4 at 0.7236 0.5058 0.4316; neighbours 2 Nb at 1.82–2.02 Å
O ×4 at 0.6795 0.5057 0.6098; neighbours 4 Nb at 2.01–2.36 Å
O ×2 at 0.5000 0.9817 0.0000; neighbours 2 Nb at 1.77–2.06 Å
O ×4 at 0.5104 0.5053 0.7083; neighbours 2 Nb at 1.77–2.11 Å
Volume 655.1 Å³ per formula unit, formation energy -12458 kJ/mol

### Ag2TaNbO6
Space group P2_12_12 (No. 18), 40 atoms in the conventional cell
Cell: a = 5.592 Å, b = 15.549 Å, c = 5.523 Å
Ta ×4 at 0.9756 0.3750 0.2544; neighbours 6 O at 1.89–2.11 Å
Nb ×4 at 0.5250 0.6250 0.7465; neighbours 6 O at 1.89–2.11 Å
Ag ×2 at 0.0000 0.5000 0.7536; neighbours 3 O at 2.41 Å
Ag ×2 at 0.5000 0.5000 0.2462; neighbours 3 O at 2.41–2.42 Å
Ag ×4 at 0.0226 0.7498 0.7566; neighbours 8 O at 2.47–2.73 Å
O ×4 at 0.7162 0.6100 0.4673; neighbours 1 Nb at 1.89 Å, 1 Ta at 2.10 Å, 2 Ag at 2.42–2.73 Å
O ×4 at 0.7841 0.3905 0.5345; neighbours 1 Ta at 1.90 Å, 1 Nb at 2.10 Å, 2 Ag at 2.41–2.73 Å
O ×2 at 0.5000 0.5000 0.8105; neighbours 2 Nb at 1.98 Å, 1 Ag at 2.41 Å
O ×2 at 0.0000 0.5000 0.1894; neighbours 2 Ta at 1.98 Å, 1 Ag at 2.41 Å
O ×4 at 0.4828 0.7500 0.6914; neighbours 1 Ta at 1.98 Å, 1 Nb at 1.98 Å, 2 Ag at 2.48–2.60 Å
O ×4 at 0.7777 0.6399 0.9687; neighbours 1 Nb at 1.89 Å, 1 Ta at 2.11 Å, 2 Ag at 2.48–2.70 Å
O ×4 at 0.7212 0.3595 0.0328; neighbours 1 Ta at 1.89 Å, 1 Nb at 2.11 Å, 2 Ag at 2.47–2.69 Å
Volume 120.1 Å³ per formula unit, formation energy -2082 kJ/mol

### Ag2NbP2S8
Space group Pnma (No. 62), 104 atoms in the conventional cell
Cell: a = 12.167 Å, b = 26.394 Å, c = 6.733 Å
Nb ×8 at 0.8655 0.6960 0.9695; neighbours 8 S at 2.48–2.69 Å, 1 Nb at 2.85 Å
Ag ×8 at 0.6531 0.9566 0.0158; neighbours 5 S at 2.58–3.02 Å
Ag ×8 at 0.0785 0.5527 0.9811; neighbours 4 S at 2.49–3.04 Å
P ×8 at 0.3922 0.6066 0.1893; neighbours 3 S at 2.01–2.05 Å, 1 P at 2.23 Å
P ×8 at 0.3396 0.6071 0.8715; neighbours 3 S at 2.01–2.05 Å, 1 P at 2.23 Å
S ×8 at 0.7373 0.4608 0.1760; neighbours 1 P at 2.05 Å, 3 Ag at 2.50–2.65 Å
S ×8 at 0.7389 0.6658 0.6795; neighbours 1 P at 2.01 Å, 1 Nb at 2.61 Å
S ×4 at 0.9362 0.7500 0.6968; neighbours 1 S at 2.02 Å, 2 Nb at 2.48 Å
S ×8 at 0.4681 0.5376 0.2138; neighbours 1 P at 2.05 Å, 4 Ag at 2.49–3.04 Å
S ×4 at 0.9669 0.2500 0.0590; neighbours 1 S at 2.02 Å, 2 Nb at 2.50 Å
S ×8 at 0.7551 0.8781 0.1521; neighbours 1 P at 2.02 Å, 1 Ag at 2.58 Å, 1 Nb at 2.67 Å
S ×8 at 0.4789 0.8769 0.7196; neighbours 1 P at 2.02 Å, 1 Ag at 2.60 Å, 1 Nb at 2.69 Å
S ×4 at 0.2953 0.7500 0.2555; neighbours 1 S at 2.02 Å, 2 Nb at 2.49 Å
S ×8 at 0.4934 0.8350 0.2450; neighbours 1 P at 2.01 Å, 1 Nb at 2.60 Å
S ×4 at 0.3024 0.2500 0.9984; neighbours 1 S at 2.02 Å, 2 Nb at 2.50 Å
Volume 270.3 Å³ per formula unit, formation energy -601 kJ/mol

### AgNb4S8
Space group R3m (No. 160), 39 atoms in the conventional cell
Cell: a = 3.329 Å, c = 75.269 Å
Nb ×3 at 0.3333 0.6667 0.2005; neighbours 6 S at 2.45–2.49 Å
Nb ×3 at 0.0000 0.0000 0.0429; neighbours 6 S at 2.47 Å
Nb ×3 at 0.6667 0.3333 0.2988; neighbours 6 S at 2.45–2.48 Å
Nb ×3 at 0.3333 0.6667 0.1230; neighbours 6 S at 2.47 Å
Ag ×3 at 0.3333 0.6667 0.2462; neighbours 4 S at 2.40–2.67 Å
S ×3 at 0.3333 0.6667 0.2781; neighbours 1 Ag at 2.40 Å, 3 Nb at 2.48 Å
S ×3 at 0.0000 0.0000 0.1023; neighbours 3 Nb at 2.47 Å
S ×3 at 0.6667 0.3333 0.2215; neighbours 3 Nb at 2.49 Å, 3 Ag at 2.67 Å
S ×3 at 0.3333 0.6667 0.0636; neighbours 3 Nb at 2.47 Å
S ×3 at 0.3333 0.6667 0.3190; neighbours 3 Nb at 2.45 Å
S ×3 at 0.0000 0.0000 0.1436; neighbours 3 Nb at 2.47 Å
S ×3 at 0.6667 0.3333 0.1803; neighbours 3 Nb at 2.45 Å
S ×3 at 0.3333 0.6667 0.0223; neighbours 3 Nb at 2.47 Å
Volume 240.8 Å³ per formula unit, formation energy -1362 kJ/mol

### AgNb2S4
Space group P3m1 (No. 156), 7 atoms in the conventional cell
Cell: a = 3.344 Å, c = 13.275 Å
Nb ×1 at 0.0000 0.0000 0.7797; neighbours 6 S at 2.46–2.49 Å
Nb ×1 at 0.6667 0.3333 0.2246; neighbours 6 S at 2.46–2.48 Å
Ag ×1 at 0.0000 0.0000 0.5225; neighbours 4 S at 2.40–2.67 Å
S ×1 at 0.0000 0.0000 0.3416; neighbours 1 Ag at 2.40 Å, 3 Nb at 2.48 Å
S ×1 at 0.6667 0.3333 0.6612; neighbours 3 Nb at 2.49 Å, 3 Ag at 2.67 Å
S ×1 at 0.6667 0.3333 0.8941; neighbours 3 Nb at 2.46 Å
S ×1 at 0.0000 0.0000 0.1102; neighbours 3 Nb at 2.46 Å
Volume 128.5 Å³ per formula unit, formation energy -691 kJ/mol

### AgNb6Se8
Space group P-3 (No. 147), 15 atoms in the conventional cell
Cell: a = 9.891 Å, c = 3.470 Å
Nb ×6 at 0.1084 0.6210 0.7500; neighbours 6 Se at 2.58–2.76 Å, 2 Nb at 2.86 Å
Ag ×1 at 0.0000 0.0000 0.0000; neighbours 6 Se at 3.17 Å
Se ×6 at 0.2753 0.9428 0.7504; neighbours 4 Nb at 2.58–2.76 Å, 1 Ag at 3.17 Å
Se ×2 at 0.6667 0.3333 0.7500; neighbours 6 Nb at 2.68 Å
Volume 294.0 Å³ per formula unit, formation energy -1298 kJ/mol
Same arrangement of atoms: TlNb6Se8, PbNb6S8, CuNb6Se8